Lowest-energy products of mixtures of solids, 0 K (computed, from a machine-learned potential)

CeTe2 + 2 Ca ⟶ Ce + 2 CaTe   −68 ± 4 kcal/mol
CdSe + Pm2Se3: no products of lower energy found


Ce2Te3 + K2Te: no products of lower energy found
2 PmBr3 + Mg ⟶ MgBr2 + 2 PmBr2   -91 ± 17 kJ/mol
CF4 + 4 K ⟶ C + 4 KF   -1309 ± 17 kJ/mol
Ta3N5 + 5 Sm ⟶ 3 Ta + 5 SmN   -784 ± 110 kJ/mol
MoF6 + XeF4: no products of lower energy found
Yb2S3 + Ce ⟶ CeS + 2 YbS   -392 ± 20 kJ/mol
In2S3 + TiS2: no products of lower energy found
3 GeTe + 2 Sm ⟶ 3 Ge + Sm2Te3   -773 ± 30 kJ/mol


19 CeTe2 + 19 SiTe2 → 11 Te + 19 CeTe3 + Si19Te8   -423 ± 150 kJ/mol
2 YF3 + 3 Sr → 2 Y + 3 SrF2   -227 ± 20 kJ/mol
BeS + Pt: no products of lower energy found
WCl4 + Zr → W + ZrCl4   -522 ± 11 kJ/mol
GeCl4 + ReCl4: no products of lower energy found
ZnCl2 + SbCl5: no products of lower energy found


Ce2Te3 + Tm → 2 CeTe + TmTe   -1.20 ± 0.2 eV
2 ZrBr4 + Cr → CrBr2 + 2 ZrBr3   -1.08 ± 0.2 eV
HfCl4 + 4 K → Hf + 4 KCl   -7.72 ± 0.18 eV
2 Nb2O5 + Cs2O → Cs2Nb4O11   -4.46 ± 0.3 eV


Tellurides of Ce (±3 kJ/mol per atom of the compound)

compound,Te per Ce,formation energy per Ce (kJ/mol),formation energy per Te (kJ/mol)
CeTe,1.00,-330,-330
Ce3Te4,1.33,-395,-296
Ce2Te3,1.50,-426,-284
CeTe2,2.00,-449,-224
Ce2Te5,2.50,-456,-182
CeTe3,3.00,-463,-154

3 CeTe + Te → Ce3Te4: -193 ± 30 kJ/mol, or -193 per Te
Ce2Te3 + Te → 2 CeTe2: -45 ± 20 kJ/mol, or -45 per Te
2 CeTe2 + Te -> Ce2Te5: -14 ± 30 kJ/mol, or -14 per Te
Ce2Te5 + Te → 2 CeTe3: -14 ± 30 kJ/mol, or -14 per Te


Lowest-energy products of mixtures of solids, 0 K

Ce2Te3 + Ir: no products of lower energy found
3 CsF + La = 3 Cs + LaF3   -59 ± 13 kJ/mol
CaI2 + Fe: no products of lower energy found
MgI2 + SnI2: no products of lower energy found
2 In2Te3 + 3 Sn = In4Te3 + 3 SnTe   -26 ± 50 kJ/mol
CaO + Dy2O3: no products of lower energy found